Reaction energies between solids at 0 K (calculated, from a machine-learned potential)

6 ZrO2 + Nb2O5 ⟶ Zr6Nb2O17   8 ± 10 kcal/mol
ZrO2 + 2 I2O5 ⟶ ZrI4O12   -22 ± 7 kcal/mol
2 KBr + PrBr3 ⟶ K2PrBr5   -7 ± 1.3 kcal/mol
WO2 + PbO2 ⟶ PbWO4   -65 ± 2 kcal/mol

* * *

Polymorphs of Zr2P3O12 (±3 kcal/mol)

1) C2/c, 263.7 Å³ per formula unit, energy above the lowest 0.0 kcal/mol
   Zr: 6 O at 1.99–2.26 Å
   P: 4 O at 1.50–1.55 Å
   O: 1 P at 1.50–1.55 Å, 1 Zr at 1.99–2.26 Å
2) P2_1, 251.5 Å³ per formula unit, energy above the lowest 0.9 kcal/mol
   Zr: 6 O at 1.98–2.27 Å
   P: 4 O at 1.50–1.57 Å
   O: 1 P at 1.50–1.57 Å, 1 Zr at 1.98–2.27 Å

* * *

Polymorphs of ZrP4O12 (±11 kJ/mol)

a) C2/c, 208.6 Å³ per formula unit, energy above the lowest 9.9 kJ/mol
   Zr: 8 O at 2.08–2.34 Å
   P: 4 O at 1.47–1.59 Å
   O: 1 to 2 P at 1.47–1.59 Å, 0 to 1 Zr at 2.08–2.34 Å
b) Pca2_1, 211.1 Å³ per formula unit, energy above the lowest 0.0 kJ/mol
   Zr: 8 O at 2.10–2.30 Å
   P: 4 O at 1.47–1.60 Å
   O: 1 to 2 P at 1.47–1.60 Å, 0 to 1 Zr at 2.10–2.30 Å

* * *

Polymorphs of ZrP2O7 (±1.5 kcal/mol)

1) Pa-3, 149.7 Å³ per formula unit, energy above the lowest 0.0 kcal/mol; a = 8.428 Å
   Zr (0.500, 0.000, 0.000): 6 O at 2.06 Å
   P (0.893, 0.607, 0.393): 4 O at 1.51–1.57 Å
   O (0.000, 0.500, 0.500): 2 P at 1.57 Å
   O (0.443, 0.724, 0.579): 1 P at 1.51 Å, 1 Zr at 2.06 Å
2) Pnnm, 154.6 Å³ per formula unit, energy above the lowest 0.7 kcal/mol; a = 6.762 Å, b = 8.442 Å, c = 5.417 Å
   Zr (0.500, 0.500, 0.000): 6 O at 2.05 Å
   P (0.311, 0.893, 0.000): 4 O at 1.50–1.56 Å
   O (0.698, 0.567, 0.269): 1 P at 1.51 Å, 1 Zr at 2.06 Å
   O (0.881, 0.776, 0.500): 1 P at 1.50 Å, 1 Zr at 2.05 Å
   O (0.500, 0.000, 0.000): 2 P at 1.56 Å